Relaxed crystal structure (computed, ±1.2 kcal/mol per atom)

LiDy2In
Space group Fm-3m (No. 225), 16 atoms in the conventional cell
Cell: a = 7.391 Å
Li ×4 at 0.5000 0.0000 0.0000
Dy ×8 at 0.7500 0.2500 0.7500
In ×4 at 0.0000 0.0000 0.0000
Volume 100.9 Å³ per formula unit, formation energy -30 kcal/mol
Same arrangement of atoms: Y2AgTl, Na2CdHg, Sc2ZnTl